# Crystal structures (computed, ±1.2 kcal/mol per atom)

MnNiSb
Space group F-43m (No. 216), 12 atoms in the conventional cell
Cell: a = 5.938 Å
Mn ×4 at 0.0000 0.0000 0.0000; neighbours 4 Sb at 2.57 Å, 4 Ni at 2.57 Å
Ni ×4 at 0.2500 0.7500 0.7500; neighbours 4 Mn at 2.57 Å, 6 Sb at 2.97 Å
Sb ×4 at 0.7500 0.7500 0.7500; neighbours 4 Mn at 2.57 Å, 6 Ni at 2.97 Å
Volume 52.4 Å³ per formula unit, formation energy 5 kcal/mol
Same arrangement of atoms: LiVBi, MgTaZn, LiAlGe, MoCuZn

ScZrMnNi3
Space group R3m (No. 160), 18 atoms in the conventional cell
Cell: a = 4.993 Å, c = 11.984 Å
Zr ×3 at 0.6667 0.3333 0.3343; neighbours 9 Ni at 2.87–2.92 Å, 3 Mn at 2.92 Å, 4 Sc at 3.02–3.04 Å
Sc ×3 at 0.6667 0.3333 0.0824; neighbours 9 Ni at 2.87–2.92 Å, 3 Mn at 2.92 Å, 4 Zr at 3.02–3.04 Å
Mn ×3 at 0.6667 0.3333 0.7084; neighbours 6 Ni at 2.46 Å, 3 Sc at 2.92 Å, 3 Zr at 2.92 Å
Ni ×9 at 0.9995 0.4998 0.8749; neighbours 2 Mn at 2.46 Å, 4 Ni at 2.49 Å, 3 Zr at 2.87–2.92 Å, 3 Sc at 2.87–2.92 Å
Volume 86.3 Å³ per formula unit, formation energy -56 kcal/mol
Same arrangement of atoms: ScZrVNi3

Mn4Ni5Si3
Space group Amm2 (No. 38), 24 atoms in the conventional cell
Cell: a = 7.483 Å, b = 4.788 Å, c = 8.170 Å
Mn ×4 at 0.6823 0.5000 0.8337; neighbours 4 Si at 2.67–2.84 Å, 8 Ni at 2.71–2.76 Å, 4 Mn at 2.73–2.92 Å
Mn ×4 at 0.8093 0.5000 0.1662; neighbours 7 Ni at 2.65–2.82 Å, 5 Si at 2.70–2.84 Å, 4 Mn at 2.85–2.92 Å
Si ×4 at 0.2583 0.5000 0.4903; neighbours 5 Ni at 2.26–2.34 Å, 1 Si at 2.50 Å, 6 Mn at 2.70–2.84 Å
Si ×2 at 0.0000 0.5000 0.6840; neighbours 4 Ni at 2.30–2.44 Å, 2 Si at 2.50 Å, 6 Mn at 2.67–2.79 Å
Ni ×4 at 0.0000 0.7493 0.9244; neighbours 4 Si at 2.30–2.44 Å, 2 Ni at 2.39 Å, 6 Mn at 2.71–2.82 Å
Ni ×2 at 0.5000 0.5000 0.3244; neighbours 2 Si at 2.26 Å, 4 Ni at 2.31–2.42 Å, 6 Mn at 2.65–2.76 Å
Ni ×4 at 0.5000 0.2535 0.0812; neighbours 2 Si at 2.30 Å, 4 Ni at 2.31–2.43 Å, 6 Mn at 2.69–2.75 Å
Volume 146.4 Å³ per formula unit, formation energy -108 kcal/mol

Mn3NiSi
Space group P2_13 (No. 198), 20 atoms in the conventional cell
Cell: a = 6.253 Å
Mn ×12 at 0.1227 0.2053 0.4532; neighbours 3 Si at 2.55–2.68 Å, 3 Ni at 2.57–2.64 Å, 8 Mn at 2.62–3.23 Å
Si ×4 at 0.0662 0.0662 0.0662; neighbours 3 Ni at 2.33 Å, 9 Mn at 2.55–2.68 Å
Ni ×4 at 0.6841 0.6841 0.6841; neighbours 3 Si at 2.33 Å, 9 Mn at 2.57–2.64 Å
Volume 61.1 Å³ per formula unit, formation energy -29 kcal/mol
Same arrangement of atoms: Mn3IrGe, Mn3IrSi, Fe3NiSi, Nb3AuZn

MnNi2Si
Space group Fm-3m (No. 225), 16 atoms in the conventional cell
Cell: a = 5.691 Å
Mn ×4 at 0.0000 0.0000 0.5000; neighbours 8 Ni at 2.46 Å, 6 Si at 2.85 Å
Si ×4 at 0.5000 0.0000 0.5000; neighbours 8 Ni at 2.46 Å, 6 Mn at 2.85 Å
Ni ×8 at 0.2500 0.7500 0.7500; neighbours 4 Si at 2.46 Å, 4 Mn at 2.46 Å, 6 Ni at 2.85 Å
Volume 46.1 Å³ per formula unit, formation energy -37 kcal/mol
Same arrangement of atoms: HfZrCo2, Ta2MoRu, LiTm2Ru, Sc2IrAl

MnNiSi
Space group Pnma (No. 62), 12 atoms in the conventional cell
Cell: a = 5.922 Å, b = 3.561 Å, c = 6.877 Å
Mn ×4 at 0.9714 0.2500 0.8281; neighbours 5 Si at 2.49–2.57 Å, 6 Ni at 2.75–2.79 Å, 6 Mn at 2.98–3.56 Å
Si ×4 at 0.7622 0.7500 0.6288; neighbours 4 Ni at 2.26–2.30 Å, 5 Mn at 2.49–2.57 Å
Ni ×4 at 0.1425 0.7500 0.5598; neighbours 4 Si at 2.26–2.30 Å, 2 Ni at 2.59 Å, 6 Mn at 2.75–2.79 Å
Volume 36.2 Å³ per formula unit, formation energy -34 kcal/mol

# Crystal structures (±0.05 eV/atom)

### MnNiSi
Space group P6_3/mmc (No. 194), 6 atoms in the conventional cell
Cell: a = 4.070 Å, c = 4.875 Å
Mn ×2 at 0.6667 0.3333 0.7500; neighbours 5 Si at 2.35–2.44 Å, 6 Ni at 2.65 Å, 6 Mn at 3.39 Å
Si ×2 at 0.3333 0.6667 0.7500; neighbours 5 Mn at 2.35–2.44 Å, 6 Ni at 2.65 Å
Ni ×2 at 0.0000 0.0000 0.5000; neighbours 2 Ni at 2.44 Å, 6 Mn at 2.65 Å, 6 Si at 2.65 Å
Volume 35.0 Å³ per formula unit, formation energy -0.205 eV/atom

---

### SmMn2Ni3
Space group P6/mmm (No. 191), 6 atoms in the conventional cell
Cell: a = 5.160 Å, c = 3.939 Å
Sm ×1 at 0.0000 0.0000 0.0000; neighbours 6 Mn at 2.98 Å, 12 Ni at 3.25 Å, 2 Sm at 3.94 Å
Mn ×2 at 0.3333 0.6667 0.0000; neighbours 6 Ni at 2.47 Å, 3 Mn at 2.98 Å, 3 Sm at 2.98 Å
Ni ×3 at 0.5000 0.0000 0.5000; neighbours 4 Mn at 2.47 Å, 4 Ni at 2.58 Å, 4 Sm at 3.25 Å
Volume 90.8 Å³ per formula unit, formation energy -0.237 eV/atom

---

### MnNi2Sn
Space group Fm-3m (No. 225), 16 atoms in the conventional cell
Cell: a = 6.032 Å
Mn ×4 at 0.5000 0.0000 0.5000; neighbours 8 Ni at 2.61 Å, 6 Sn at 3.02 Å
Ni ×8 at 0.2500 0.2500 0.7500; neighbours 4 Sn at 2.61 Å, 4 Mn at 2.61 Å, 6 Ni at 3.02 Å
Sn ×4 at 0.0000 0.0000 0.5000; neighbours 8 Ni at 2.61 Å, 6 Mn at 3.02 Å
Volume 54.9 Å³ per formula unit, formation energy -0.307 eV/atom